# Relaxed crystal structure (calculated, machine-learned potential, ±0.03 eV per atom)

CaS2O10
Space group P6_4 (No. 172), 39 atoms in the conventional cell
Cell: a = 6.647 Å, c = 16.343 Å
Ca ×3 at 0.0000 0.0000 0.6753; neighbours 6 O at 2.30–2.58 Å
S ×6 at 0.3146 0.9243 0.5067; neighbours 3 O at 1.42–1.46 Å, 1 S at 2.15 Å
O ×6 at 0.2630 0.9968 0.5848; neighbours 1 S at 1.46 Å, 1 Ca at 2.30 Å
O ×6 at 0.2685 0.0373 0.4382; neighbours 1 S at 1.46 Å, 1 Ca at 2.30 Å
O ×6 at 0.2240 0.6810 0.4973; neighbours 1 S at 1.42 Å
O ×6 at 0.7399 0.5757 0.6282; neighbours 1 O at 1.20 Å, 1 Ca at 2.58 Å
O ×6 at 0.3057 0.6057 0.6596; neighbours 1 O at 1.20 Å
Volume 208.5 Å³ per formula unit, formation energy -16.67 eV per formula unit